EOs2 (P6_3/mmc), E = La, Ce, Pr, Nd, Sm, Gd, Tb, Dy, Ho, Er, Tm, Yb and Lu (calculated, machine-learned potential, ±0.05 eV/atom)

{"compound": "LaOs2", "a (Å)": "5.376", "c (Å)": "9.130", "formation energy (eV/atom)": "0.015"}
{"compound": "CeOs2", "a (Å)": "5.306", "c (Å)": "8.913", "formation energy (eV/atom)": "-0.226"}
{"compound": "PrOs2", "a (Å)": "5.338", "c (Å)": "8.987", "formation energy (eV/atom)": "-0.117"}
{"compound": "NdOs2", "a (Å)": "5.330", "c (Å)": "8.962", "formation energy (eV/atom)": "-0.140"}
{"compound": "SmOs2", "a (Å)": "5.314", "c (Å)": "8.887", "formation energy (eV/atom)": "-0.196"}
{"compound": "GdOs2", "a (Å)": "5.309", "c (Å)": "8.843", "formation energy (eV/atom)": "-0.208"}
{"compound": "TbOs2", "a (Å)": "5.292", "c (Å)": "8.804", "formation energy (eV/atom)": "-0.263"}
{"compound": "DyOs2", "a (Å)": "5.284", "c (Å)": "8.768", "formation energy (eV/atom)": "-0.296"}
{"compound": "HoOs2", "a (Å)": "5.277", "c (Å)": "8.742", "formation energy (eV/atom)": "-0.314"}
{"compound": "ErOs2", "a (Å)": "5.269", "c (Å)": "8.722", "formation energy (eV/atom)": "-0.329"}
{"compound": "TmOs2", "a (Å)": "5.263", "c (Å)": "8.694", "formation energy (eV/atom)": "-0.333"}
{"compound": "YbOs2", "a (Å)": "5.258", "c (Å)": "8.674", "formation energy (eV/atom)": "-0.115"}
{"compound": "LuOs2", "a (Å)": "5.243", "c (Å)": "8.657", "formation energy (eV/atom)": "-0.350"}